Relaxed crystal structures (calculated, from a machine-learned potential, ±1.2 kcal/mol per atom)

CsMg6Al
Space group Pm (No. 6), 8 atoms in the conventional cell
Cell: a = 7.020 Å, b = 4.549 Å, c = 7.621 Å, β = 100.40 °
Cs ×1 at 0.3531 0.5000 0.5130; neighbours 2 Al at 3.68 Å, 14 Mg at 3.71–4.36 Å, 2 Cs at 4.55 Å
Mg ×1 at 0.0218 0.0000 0.1401; neighbours 1 Al at 2.79 Å, 8 Mg at 3.05–3.33 Å, 2 Cs at 4.03 Å
Mg ×1 at 0.5969 0.0000 0.9312; neighbours 1 Al at 2.93 Å, 7 Mg at 3.12–3.31 Å, 2 Cs at 4.04 Å
Mg ×1 at 0.8705 0.0000 0.5181; neighbours 1 Al at 2.87 Å, 5 Mg at 3.21–3.26 Å, 4 Cs at 4.09–4.28 Å
Mg ×1 at 0.3218 0.5000 0.0222; neighbours 2 Al at 2.81 Å, 6 Mg at 3.04–3.33 Å, 2 Cs at 3.71–3.93 Å
Mg ×1 at 0.9025 0.5000 0.8292; neighbours 2 Al at 2.97 Å, 8 Mg at 3.04–3.31 Å, 2 Cs at 4.16–4.31 Å
Mg ×1 at 0.7597 0.5000 0.2198; neighbours 8 Mg at 3.05–3.31 Å, 2 Cs at 3.93–4.36 Å
Al ×1 at 0.1737 0.0000 0.8263; neighbours 7 Mg at 2.79–2.97 Å, 2 Cs at 3.68 Å
Volume 239.4 Å³ per formula unit, formation energy 33 kcal/mol

CsMg14Al
Space group P-6m2 (No. 187), 16 atoms in the conventional cell
Cell: a = 6.520 Å, c = 10.749 Å
Cs ×1 at 0.6667 0.3333 0.5000; neighbours 18 Mg at 3.26–4.57 Å
Mg ×3 at 0.6558 0.8279 0.0000; neighbours 10 Mg at 3.08–3.37 Å, 2 Al at 3.26 Å
Mg ×3 at 0.6759 0.8380 0.5000; neighbours 10 Mg at 3.17–3.48 Å, 2 Cs at 3.26 Å
Mg ×6 at 0.8357 0.1643 0.2254; neighbours 10 Mg at 3.08–3.48 Å, 1 Al at 3.08 Å, 1 Cs at 3.52 Å
Mg ×2 at 0.3333 0.6667 0.2582; neighbours 12 Mg at 3.24–3.32 Å, 3 Cs at 4.57 Å
Al ×1 at 0.6667 0.3333 0.0000; neighbours 12 Mg at 3.08–3.26 Å
Volume 395.7 Å³ per formula unit, formation energy 66 kcal/mol

CsMg6AlO8
Space group Pm (No. 6), 16 atoms in the conventional cell
Cell: a = 5.369 Å, b = 6.861 Å, c = 5.622 Å, β = 90.35 °
Cs ×1 at 0.0836 0.5000 0.1014; neighbours 14 O at 2.60–3.92 Å
Mg ×1 at 0.5425 0.0000 0.4077; neighbours 4 O at 2.01–2.13 Å
Mg ×1 at 0.5689 0.5000 0.4349; neighbours 4 O at 1.93–2.06 Å
Mg ×2 at 0.5715 0.7505 0.9048; neighbours 4 O at 1.94–2.18 Å
Mg ×2 at 0.0518 0.7588 0.5848; neighbours 4 O at 1.92–2.13 Å
Al ×1 at 0.0515 0.0000 0.0663; neighbours 4 O at 1.73–1.83 Å
O ×2 at 0.9228 0.8152 0.8959; neighbours 1 Al at 1.73 Å, 2 Mg at 1.92 Å, 1 Cs at 2.60 Å
O ×2 at 0.4268 0.7557 0.5721; neighbours 4 Mg at 2.01–2.06 Å, 2 Cs at 3.66–3.92 Å
O ×1 at 0.3921 0.0000 0.0738; neighbours 1 Al at 1.83 Å, 3 Mg at 2.04–2.18 Å, 2 Cs at 3.81 Å
O ×1 at 0.5697 0.5000 0.0802; neighbours 3 Mg at 1.98 Å, 2 Cs at 2.61–2.76 Å
O ×1 at 0.9376 0.0000 0.3711; neighbours 1 Al at 1.82 Å, 3 Mg at 2.13 Å, 2 Cs at 3.83 Å
O ×1 at 0.9082 0.5000 0.5495; neighbours 3 Mg at 1.93–1.95 Å, 2 Cs at 2.69–3.24 Å
Volume 207.1 Å³ per formula unit, formation energy -1025 kcal/mol

CsMg12Al25Si29O108
Space group P1 (No. 1), 175 atoms in the conventional cell
Cell: a = 9.683 Å, b = 9.808 Å, c = 28.016 Å, α = 90.00 °, β = 89.99 °, γ = 60.66 °
Cs: neighbours 12 O at 3.40–3.86 Å
Mg: neighbours 6 O at 1.98–2.26 Å
Al: neighbours 4 O at 1.69–1.80 Å
Si: neighbours 4 O at 1.56–1.69 Å
O: neighbours 0 to 2 Si at 1.56–1.69 Å, 0 to 2 Al at 1.69–1.80 Å, 0 to 1 Cs at 3.40–3.86 Å, 0 to 1 Mg at 1.98–2.26 Å
Volume 2319.3 Å³ per formula unit, formation energy -13246 kcal/mol

Cs2Al2ZrMo6O24
Space group P-1 (No. 2), 35 atoms in the conventional cell
Cell: a = 8.357 Å, b = 8.369 Å, c = 8.552 Å, α = 98.98 °, β = 99.00 °, γ = 99.57 °
Cs ×2 at 0.8238 0.8220 0.8209; neighbours 14 O at 3.17–3.78 Å
Zr ×1 at 0.5000 0.5000 0.0000; neighbours 6 O at 2.07 Å
Al ×1 at 0.0000 0.5000 0.5000; neighbours 6 O at 1.88 Å
Al ×1 at 0.5000 0.0000 0.5000; neighbours 6 O at 1.87–1.89 Å
Mo ×2 at 0.7936 0.3127 0.7642; neighbours 4 O at 1.71–1.81 Å
Mo ×2 at 0.7765 0.7957 0.3412; neighbours 4 O at 1.71–1.81 Å
Mo ×2 at 0.3082 0.7762 0.7751; neighbours 4 O at 1.71–1.81 Å
O ×2 at 0.9743 0.2807 0.8677; neighbours 1 Mo at 1.71 Å, 2 Cs at 3.24–3.77 Å
O ×2 at 0.9026 0.9759 0.3320; neighbours 1 Mo at 1.71 Å, 1 Cs at 3.18 Å
O ×2 at 0.2879 0.9006 0.9469; neighbours 1 Mo at 1.71 Å, 2 Cs at 3.17–3.78 Å
O ×2 at 0.6934 0.4344 0.8975; neighbours 1 Mo at 1.81 Å, 1 Zr at 2.07 Å, 1 Cs at 3.44 Å
O ×2 at 0.8853 0.6606 0.4337; neighbours 1 Mo at 1.77 Å, 1 Al at 1.88 Å, 1 Cs at 3.52 Å
O ×2 at 0.4035 0.8896 0.6460; neighbours 1 Mo at 1.76 Å, 1 Al at 1.87 Å, 1 Cs at 3.76 Å
O ×2 at 0.8341 0.4295 0.6143; neighbours 1 Mo at 1.77 Å, 1 Al at 1.89 Å, 1 Cs at 3.50 Å
O ×2 at 0.6310 0.8392 0.4648; neighbours 1 Mo at 1.78 Å, 1 Al at 1.89 Å, 1 Cs at 3.25 Å
O ×2 at 0.4483 0.6418 0.8272; neighbours 1 Mo at 1.81 Å, 1 Zr at 2.07 Å, 1 Cs at 3.26 Å
O ×2 at 0.6683 0.1187 0.6726; neighbours 1 Mo at 1.77 Å, 1 Al at 1.89 Å, 1 Cs at 3.32 Å
O ×2 at 0.6625 0.7036 0.1411; neighbours 1 Mo at 1.81 Å, 1 Zr at 2.07 Å, 1 Cs at 3.44 Å
O ×2 at 0.1109 0.6542 0.6855; neighbours 1 Mo at 1.77 Å, 1 Al at 1.88 Å, 1 Cs at 3.25 Å
Volume 572.3 Å³ per formula unit, formation energy -1943 kcal/mol

Cs2NaAlP2O8
Space group P2_1/c (No. 14), 112 atoms in the conventional cell
Cell: a = 10.953 Å, b = 9.139 Å, c = 18.869 Å, β = 90.74 °
Cs ×4 at 0.4158 0.5054 0.8798; neighbours 11 O at 2.90–4.01 Å
Cs ×4 at 0.9072 0.5061 0.3990; neighbours 12 O at 2.98–3.97 Å
Cs ×4 at 0.3160 0.9529 0.8566; neighbours 10 O at 2.96–3.97 Å
Cs ×4 at 0.1869 0.5379 0.1343; neighbours 11 O at 2.95–3.96 Å
Na ×4 at 0.5824 0.1437 0.7909; neighbours 5 O at 2.25–3.02 Å
Na ×4 at 0.8912 0.3326 0.0401; neighbours 4 O at 2.21–2.28 Å
Al ×4 at 0.1137 0.3254 0.7902; neighbours 4 O at 1.73 Å
Al ×4 at 0.6175 0.6593 0.4578; neighbours 4 O at 1.73 Å
P ×4 at 0.6501 0.7321 0.2980; neighbours 4 O at 1.50–1.57 Å
P ×4 at 0.6177 0.1884 0.9581; neighbours 4 O at 1.50–1.57 Å
P ×4 at 0.8932 0.3261 0.2172; neighbours 4 O at 1.51–1.57 Å
P ×4 at 0.8354 0.7126 0.0477; neighbours 4 O at 1.51–1.57 Å
O ×4 at 0.4022 0.7244 0.1087; neighbours 1 P at 1.50 Å, 1 Na at 2.25 Å, 2 Cs at 2.90–2.95 Å
O ×4 at 0.9274 0.0089 0.7076; neighbours 1 P at 1.57 Å, 1 Al at 1.74 Å, 2 Cs at 3.21–3.62 Å
O ×4 at 0.1813 0.2287 0.3700; neighbours 1 P at 1.57 Å, 1 Al at 1.74 Å, 3 Cs at 3.27–3.97 Å
O ×4 at 0.5194 0.2654 0.5139; neighbours 1 P at 1.57 Å, 1 Al at 1.74 Å, 3 Cs at 3.18–3.71 Å
O ×4 at 0.5906 0.0243 0.9399; neighbours 1 P at 1.57 Å, 1 Al at 1.74 Å, 1 Na at 3.02 Å, 3 Cs at 3.44–3.97 Å
O ×4 at 0.7420 0.2979 0.4918; neighbours 1 P at 1.50 Å, 1 Na at 2.21 Å, 4 Cs at 3.17–4.01 Å
O ×4 at 0.2124 0.2100 0.2214; neighbours 1 P at 1.57 Å, 1 Al at 1.73 Å, 2 Cs at 3.20–3.43 Å
O ×4 at 0.9232 0.2556 0.6502; neighbours 1 P at 1.51 Å, 1 Na at 2.25 Å, 3 Cs at 3.02–3.96 Å
O ×4 at 0.6574 0.7500 0.8809; neighbours 1 P at 1.57 Å, 1 Al at 1.73 Å, 3 Cs at 3.15–3.54 Å
O ×4 at 0.2637 0.1778 0.9813; neighbours 1 P at 1.57 Å, 1 Al at 1.73 Å, 3 Cs at 3.18–3.94 Å
O ×4 at 0.3948 0.3749 0.2324; neighbours 1 P at 1.51 Å, 1 Na at 2.33 Å, 3 Cs at 2.96–3.27 Å
O ×4 at 0.2375 0.8103 0.2600; neighbours 1 P at 1.51 Å, 1 Na at 2.25 Å, 4 Cs at 3.13–3.82 Å
O ×4 at 0.5741 0.6017 0.2780; neighbours 1 P at 1.50 Å, 1 Na at 2.26 Å, 2 Cs at 3.14–3.25 Å
O ×4 at 0.1938 0.0583 0.4749; neighbours 1 P at 1.51 Å, 1 Na at 2.28 Å, 2 Cs at 3.10–3.13 Å
O ×4 at 0.9787 0.2741 0.2797; neighbours 1 P at 1.57 Å, 1 Al at 1.74 Å, 2 Cs at 3.20–3.27 Å
O ×4 at 0.0401 0.2658 0.4733; neighbours 1 P at 1.51 Å, 1 Na at 2.26 Å, 3 Cs at 2.98–3.81 Å
Volume 236.1 Å³ per formula unit, formation energy -897 kcal/mol